## Reaction energies between solids at 0 K (calculated)

2 SnO2 + 3 ZnO -> Zn3Sn2O7
Formation energies (kcal/mol): SnO2 -138.3; ZnO -84.2; Zn3Sn2O7 -515.6.
ΔE = 1×(-515.6) − 2×(-138.3) − 3×(-84.2) ≈ 14 ± 5 kcal/mol

2 SnF2 + BF3 -> Sn2BF7
Formation energies (kcal/mol): SnF2 -163; BF3 -279; Sn2BF7 -621.
ΔE = 1×(-621) − 2×(-163) − 1×(-279) = -16 ± 1.7 kcal/mol